Mixtures of solids and their lowest-energy products at 0 K (calculated)

PI3 + 3 Li = P + 3 LiI
Formation energies (eV): PI3 -0.24; Li 0.00; P 0.00; LiI -2.82.
ΔE = 1×(0.00) + 3×(-2.82) − 1×(-0.24) − 3×(0.00) = -8.22 ± 0.14 eV

NbBr5 + AsBr3: no products of lower energy found

TcI4 + NbI5: no products of lower energy found

ScCl3 + Ir: no products of lower energy found

MoF6 + PdF4: no products of lower energy found

CdCl2 + Sr = Cd + SrCl2
Formation energies (eV): CdCl2 -4.09; Sr 0.00; Cd 0.00; SrCl2 -8.68.
ΔE = 1×(0.00) + 1×(-8.68) − 1×(-4.09) − 1×(0.00) = -4.59 ± 0.08 eV

* * *

PI3 + HoI3: no products of lower energy found

10 Ce2Se3 + 30 GeSe = 19 Ge + 2 Ce10Se19 + 11 GeSe2
Formation energies (kcal/mol): Ce2Se3 -259.40; GeSe -11.19; Ge 0.00; Ce10Se19 -1352.00; GeSe2 -22.39.
ΔE = 19×(0.00) + 2×(-1352.00) + 11×(-22.39) − 10×(-259.40) − 30×(-11.19) ≈ -21 ± 40 kcal/mol

CoF3 + Sc = Co + ScF3
Formation energies (kcal/mol): CoF3 -188; Sc 0; Co 0; ScF3 -395.
ΔE = 1×(0) + 1×(-395) − 1×(-188) − 1×(0) = -207 ± 2 kcal/mol

RbI + Co: no products of lower energy found

7 SnO2 + 14 Ba = 10 BaO + 2 BaSn3 + Ba2SnO4
Formation energies (kcal/mol): SnO2 -138; Ba 0; BaO -132; BaSn3 -50; Ba2SnO4 -442.
ΔE = 10×(-132) + 2×(-50) + 1×(-442) − 7×(-138) − 14×(0) = -896 ± 16 kcal/mol

ZrTe2 + MoTe2: no products of lower energy found

TlBr + RhBr3: no products of lower energy found

Lu2S3 + Ga2S3: no products of lower energy found